Crystal structure (computed, ±0.7 kcal/mol per atom)

### Ca2NiNd2MnO8
Space group Cmme (No. 67), 56 atoms in the conventional cell
Cell: a = 7.582 Å, b = 7.586 Å, c = 11.795 Å
Ca ×8 at 0.7383 0.7500 0.3646; neighbours 9 O at 2.25–2.94 Å
Nd ×8 at 0.0000 0.9865 0.1452; neighbours 9 O at 2.27–3.02 Å
Mn ×4 at 0.0000 0.0000 0.5000; neighbours 6 O at 1.90–1.96 Å
Ni ×4 at 0.7500 0.7500 0.0000; neighbours 6 O at 1.90–2.12 Å
O ×8 at 0.7939 0.7500 0.1771; neighbours 1 Ni at 2.12 Å, 1 Ca at 2.25 Å, 4 Nd at 2.41–3.02 Å
O ×8 at 0.5000 0.5332 0.3353; neighbours 1 Mn at 1.96 Å, 1 Nd at 2.27 Å, 4 Ca at 2.47–2.94 Å
O ×4 at 0.0000 0.7500 0.9732; neighbours 2 Ni at 1.92 Å, 4 Nd at 2.44–2.71 Å
O ×4 at 0.5000 0.7500 0.5199; neighbours 2 Mn at 1.91 Å, 4 Ca at 2.41–2.57 Å
O ×4 at 0.7500 0.0000 0.0000; neighbours 2 Ni at 1.90 Å, 4 Nd at 2.56 Å
O ×4 at 0.7500 0.5000 0.5000; neighbours 2 Mn at 1.90 Å, 4 Ca at 2.48 Å
Volume 169.6 Å³ per formula unit, formation energy -933 kcal/mol

Crystal structures (±0.03 eV/atom)

CaNd3Mn4O12
Space group Pm (No. 6), 20 atoms in the conventional cell
Cell: a = 5.374 Å, b = 7.619 Å, c = 5.485 Å, β = 90.13 °
Ca ×1 at 0.4900 0.5000 0.5457; neighbours 9 O at 2.34–3.08 Å
Nd ×1 at 0.0099 0.5000 0.0478; neighbours 12 O at 2.35–3.33 Å
Nd ×1 at 0.5095 0.0000 0.4535; neighbours 12 O at 2.34–3.32 Å
Nd ×1 at 0.9915 0.0000 0.9530; neighbours 12 O at 2.36–3.30 Å
Mn ×2 at 0.0010 0.7470 0.5006; neighbours 6 O at 1.93–2.00 Å
Mn ×2 at 0.4997 0.2526 0.9986; neighbours 6 O at 1.94–2.00 Å
O ×1 at 0.5787 0.5000 0.9771; neighbours 2 Mn at 1.94 Å, 2 Nd at 2.35–3.08 Å, 1 Ca at 2.41 Å
O ×1 at 0.9200 0.5000 0.4806; neighbours 2 Mn at 1.93 Å, 2 Ca at 2.34–3.08 Å, 2 Nd at 2.42–3.15 Å
O ×1 at 0.4249 0.0000 0.0175; neighbours 2 Mn at 1.97 Å, 4 Nd at 2.36–3.13 Å
O ×1 at 0.0786 0.0000 0.5139; neighbours 2 Mn at 1.97 Å, 4 Nd at 2.34–3.11 Å
O ×2 at 0.7149 0.2034 0.7092; neighbours 2 Mn at 1.96–2.00 Å, 3 Nd at 2.36–3.33 Å, 1 Ca at 2.71 Å
O ×2 at 0.7891 0.7913 0.2065; neighbours 2 Mn at 1.96–2.00 Å, 3 Nd at 2.38–2.66 Å
O ×2 at 0.2881 0.7094 0.2925; neighbours 2 Mn at 1.94–2.00 Å, 1 Ca at 2.38 Å, 3 Nd at 2.56–3.30 Å
O ×2 at 0.2057 0.2861 0.7981; neighbours 2 Mn at 1.94–1.98 Å, 3 Nd at 2.38–3.32 Å, 1 Ca at 2.63 Å
Volume 224.6 Å³ per formula unit, formation energy -2.898 eV/atom

---

Ca3NdMn4O12
Space group Pm (No. 6), 20 atoms in the conventional cell
Cell: a = 5.292 Å, b = 7.498 Å, c = 5.324 Å, β = 90.01 °
Ca ×1 at 0.0068 0.0000 0.9620; neighbours 10 O at 2.33–2.99 Å
Ca ×1 at 0.5070 0.5000 0.5383; neighbours 10 O at 2.33–3.00 Å
Ca ×1 at 0.9920 0.5000 0.0359; neighbours 10 O at 2.32–3.00 Å
Nd ×1 at 0.4942 0.0000 0.4644; neighbours 12 O at 2.35–3.16 Å
Mn ×2 at 0.9993 0.7463 0.4998; neighbours 6 O at 1.89–1.93 Å
Mn ×2 at 0.5004 0.2534 0.9988; neighbours 6 O at 1.89–1.93 Å
O ×2 at 0.2162 0.7915 0.2163; neighbours 2 Mn at 1.93 Å, 2 Ca at 2.35–2.67 Å, 1 Nd at 2.52 Å
O ×2 at 0.2875 0.2156 0.7125; neighbours 2 Mn at 1.92 Å, 1 Nd at 2.36 Å, 2 Ca at 2.57–2.60 Å
O ×2 at 0.7874 0.2867 0.7866; neighbours 2 Mn at 1.91 Å, 3 Ca at 2.34–2.62 Å, 1 Nd at 3.16 Å
O ×2 at 0.7079 0.7179 0.2910; neighbours 2 Mn at 1.91 Å, 2 Ca at 2.35–2.60 Å, 1 Nd at 2.57 Å
O ×1 at 0.5692 0.0000 0.0070; neighbours 2 Mn at 1.93 Å, 2 Ca at 2.33–2.99 Å, 2 Nd at 2.47–2.92 Å
O ×1 at 0.9348 0.0000 0.5140; neighbours 2 Mn at 1.93 Å, 2 Nd at 2.35–2.97 Å, 2 Ca at 2.41–2.96 Å
O ×1 at 0.4278 0.5000 0.9884; neighbours 2 Mn at 1.89 Å, 4 Ca at 2.32–3.00 Å
O ×1 at 0.0706 0.5000 0.4800; neighbours 2 Mn at 1.89 Å, 4 Ca at 2.33–3.00 Å
Volume 211.2 Å³ per formula unit, formation energy -2.677 eV/atom